Relaxed crystal structures (calculated, ±0.03 eV/atom)

LiBaCu2YO5
Space group Cm (No. 8), 20 atoms in the conventional cell
Cell: a = 17.511 Å, b = 3.819 Å, c = 3.819 Å, β = 102.19 °
Ba ×2 at 0.3249 0.5000 0.7702; neighbours 8 O at 2.73–2.94 Å
Li ×2 at 0.9545 0.5000 0.3981; neighbours 5 O at 1.83–2.31 Å
Y ×2 at 0.1167 0.5000 0.5685; neighbours 8 O at 2.32–2.47 Å
Cu ×2 at 0.0198 0.0000 0.9728; neighbours 4 O at 1.91 Å
Cu ×2 at 0.2154 0.0000 0.1643; neighbours 5 O at 1.94–2.26 Å
O ×2 at 0.0254 0.0000 0.4784; neighbours 2 Cu at 1.91 Å, 2 Li at 2.26 Å, 2 Y at 2.47 Å
O ×2 at 0.0256 0.5000 0.9797; neighbours 2 Cu at 1.91 Å, 2 Li at 2.22–2.31 Å, 2 Y at 2.46 Å
O ×2 at 0.1939 0.0000 0.6436; neighbours 2 Cu at 1.94 Å, 2 Y at 2.32 Å, 2 Ba at 2.94 Å
O ×2 at 0.1940 0.5000 0.1434; neighbours 2 Cu at 1.94 Å, 2 Y at 2.32 Å, 2 Ba at 2.94 Å
O ×2 at 0.8476 0.5000 0.2931; neighbours 1 Li at 1.83 Å, 1 Cu at 2.26 Å, 4 Ba at 2.73 Å
Volume 124.8 Å³ per formula unit, formation energy -2.188 eV/atom

---

Mg3Cu2P3O12
Space group C2/c (No. 15), 80 atoms in the conventional cell
Cell: a = 11.691 Å, b = 12.474 Å, c = 6.381 Å, β = 117.99 °
Mg ×4 at 0.5000 0.2671 0.2500; neighbours 6 O at 2.10–2.20 Å
Mg ×8 at 0.2855 0.1573 0.3715; neighbours 6 O at 1.98–2.21 Å
Cu ×4 at 0.0000 0.0000 0.0000; neighbours 4 O at 2.00–2.06 Å
Cu ×4 at 0.5000 0.9981 0.2500; neighbours 2 O at 2.06 Å
P ×4 at 0.5000 0.6975 0.2500; neighbours 4 O at 1.51–1.56 Å
P ×8 at 0.7296 0.8913 0.1301; neighbours 4 O at 1.52–1.57 Å
O ×8 at 0.5963 0.6179 0.2260; neighbours 1 P at 1.56 Å, 1 Cu at 2.00 Å, 1 Mg at 2.02 Å
O ×8 at 0.7154 0.8251 0.3158; neighbours 1 P at 1.52 Å, 2 Mg at 2.01–2.21 Å
O ×8 at 0.8778 0.9074 0.2143; neighbours 1 P at 1.57 Å, 1 Cu at 2.06 Å, 1 Mg at 2.20 Å
O ×8 at 0.3345 0.1691 0.1066; neighbours 1 P at 1.53 Å, 2 Mg at 2.03–2.10 Å
O ×8 at 0.3408 0.0004 0.4175; neighbours 1 P at 1.55 Å, 1 Mg at 2.04 Å, 1 Cu at 2.06 Å
O ×8 at 0.5465 0.7659 0.4710; neighbours 1 P at 1.51 Å, 2 Mg at 1.98–2.13 Å
Volume 205.5 Å³ per formula unit, formation energy -2.514 eV/atom

---

Pb3Nb4O13
Space group P1 (No. 1), 40 atoms in the conventional cell
Cell: a = 7.444 Å, b = 7.462 Å, c = 10.561 Å, α = 89.98 °, β = 89.69 °, γ = 89.86 °
Nb ×1 at 0.2346 0.7508 0.7326; neighbours 6 O at 1.83–2.14 Å
Nb ×1 at 0.0134 0.0061 0.9998; neighbours 6 O at 1.89–2.11 Å
Nb ×1 at 0.7611 0.2531 0.2443; neighbours 6 O at 1.86–2.12 Å
Nb ×1 at 0.5182 0.0027 0.5037; neighbours 6 O at 1.86–2.10 Å
Nb ×1 at 0.5181 0.5047 0.5022; neighbours 6 O at 1.86–2.11 Å
Nb ×1 at 0.2597 0.2504 0.2639; neighbours 6 O at 1.86–2.16 Å
Nb ×1 at 0.0138 0.5059 0.0017; neighbours 6 O at 1.89–2.11 Å
Nb ×1 at 0.7399 0.7522 0.7642; neighbours 6 O at 1.89–2.09 Å
Pb ×1 at 0.2563 0.7577 0.2768; neighbours 7 O at 2.20–3.05 Å
Pb ×1 at 0.7600 0.7698 0.2576; neighbours 7 O at 2.19–2.88 Å
Pb ×1 at 0.7641 0.2658 0.7459; neighbours 7 O at 2.19–2.86 Å
Pb ×1 at 0.4989 0.0026 0.0061; neighbours 8 O at 2.42–2.78 Å
Pb ×1 at 0.4992 0.4985 0.0030; neighbours 8 O at 2.43–2.74 Å
Pb ×1 at 0.2597 0.2601 0.7287; neighbours 7 O at 2.21–2.99 Å
O ×1 at 0.6841 0.9319 0.6254; neighbours 2 Nb at 1.86–2.03 Å, 1 Pb at 2.86 Å
O ×1 at 0.4956 0.7475 0.8170; neighbours 2 Nb at 1.90–2.14 Å, 2 Pb at 2.70–2.76 Å
O ×1 at 0.5049 0.2618 0.8451; neighbours 4 Pb at 2.19–2.58 Å
O ×1 at 0.4960 0.7481 0.4349; neighbours 2 Nb at 1.96–2.04 Å, 2 Pb at 2.45–2.71 Å
O ×1 at 0.3144 0.9371 0.6246; neighbours 2 Nb at 1.89–2.04 Å, 1 Pb at 2.68 Å
O ×1 at 0.1866 0.4378 0.1230; neighbours 2 Nb at 1.89–2.11 Å, 2 Pb at 2.68–2.94 Å
O ×1 at 0.1841 0.9348 0.8747; neighbours 2 Nb at 1.90–2.07 Å, 2 Pb at 2.78–2.93 Å
O ×1 at 0.1885 0.0528 0.1241; neighbours 2 Nb at 1.89–2.16 Å, 2 Pb at 2.65–2.78 Å
O ×1 at 0.9980 0.2470 0.2983; neighbours 2 Nb at 1.86–1.98 Å
O ×1 at 0.9880 0.7467 0.0598; neighbours 2 Nb at 1.91–2.05 Å, 2 Pb at 2.69–3.05 Å
O ×1 at 0.9949 0.7469 0.6942; neighbours 2 Nb at 1.83–2.03 Å
O ×1 at 0.9892 0.2467 0.9386; neighbours 2 Nb at 1.92–2.05 Å, 2 Pb at 2.65–2.99 Å
O ×1 at 0.8027 0.9393 0.8762; neighbours 2 Nb at 1.89–2.11 Å, 2 Pb at 2.68–2.81 Å
O ×1 at 0.8017 0.4379 0.1215; neighbours 2 Nb at 1.92–2.08 Å, 2 Pb at 2.62–2.88 Å
O ×1 at 0.8013 0.0480 0.1258; neighbours 2 Nb at 2.00–2.08 Å, 2 Pb at 2.52–2.61 Å
O ×1 at 0.6792 0.4294 0.3722; neighbours 2 Nb at 1.90–1.98 Å, 1 Pb at 2.88 Å
O ×1 at 0.6860 0.5580 0.6264; neighbours 2 Nb at 1.86–2.09 Å, 1 Pb at 2.59 Å
O ×1 at 0.6808 0.0579 0.3702; neighbours 2 Nb at 1.90–2.06 Å, 1 Pb at 2.52 Å
O ×1 at 0.4967 0.2482 0.5654; neighbours 2 Nb at 1.95–2.03 Å, 2 Pb at 2.46–2.77 Å
O ×1 at 0.4941 0.2474 0.1758; neighbours 2 Nb at 1.97–2.12 Å, 2 Pb at 2.56–2.62 Å
O ×1 at 0.5016 0.7613 0.1592; neighbours 4 Pb at 2.19–2.56 Å
O ×1 at 0.3150 0.0566 0.3718; neighbours 2 Nb at 1.89–2.10 Å, 1 Pb at 2.49 Å
O ×1 at 0.3147 0.4377 0.3727; neighbours 2 Nb at 1.86–2.11 Å, 1 Pb at 2.63 Å
O ×1 at 0.3156 0.5548 0.6268; neighbours 2 Nb at 1.93–2.03 Å, 1 Pb at 2.48 Å
O ×1 at 0.1867 0.5537 0.8730; neighbours 2 Nb at 1.90–2.12 Å, 2 Pb at 2.72–2.74 Å
O ×1 at 0.8029 0.5500 0.8727; neighbours 2 Nb at 1.95–2.11 Å, 2 Pb at 2.53–2.67 Å
Volume 293.3 Å³ per formula unit, formation energy -2.408 eV/atom


Relaxed crystal structures (±0.05 eV per atom)

### ZrH9N3F7
Space group P2_1 (No. 4), 80 atoms in the conventional cell
Cell: a = 5.626 Å, b = 10.912 Å, c = 10.463 Å, β = 93.97 °
Zr ×2 at 0.9487 0.7075 0.3775; neighbours 8 F at 2.01–2.20 Å
Zr ×2 at 0.9913 0.9055 0.1357; neighbours 8 F at 2.03–2.21 Å
H ×2 at 0.9921 0.1959 0.1806; neighbours 1 N at 1.03 Å
H ×2 at 0.2512 0.2743 0.2395; neighbours 1 N at 1.09 Å
H ×2 at 0.0421 0.2163 0.3357; neighbours 1 N at 1.03 Å
H ×2 at 0.9338 0.4068 0.1509; neighbours 1 N at 1.04 Å
H ×2 at 0.9817 0.4272 0.3084; neighbours 1 N at 1.03 Å
H ×2 at 0.7394 0.3402 0.2487; neighbours 1 N at 1.07 Å
H ×2 at 0.4955 0.6571 0.5624; neighbours 1 N at 1.04 Å
H ×2 at 0.2463 0.5698 0.5776; neighbours 1 N at 1.04 Å
H ×2 at 0.4708 0.5701 0.6941; neighbours 1 N at 1.03 Å
H ×2 at 0.7143 0.4666 0.5806; neighbours 1 N at 1.02 Å
H ×2 at 0.4528 0.3938 0.5446; neighbours 1 N at 1.04 Å
H ×2 at 0.5674 0.4992 0.4426; neighbours 1 N at 1.04 Å
H ×2 at 0.4305 0.2384 0.9889; neighbours 1 N at 1.04 Å
H ×2 at 0.5669 0.1267 0.0810; neighbours 1 N at 1.04 Å
H ×2 at 0.2977 0.0986 0.9983; neighbours 1 N at 1.04 Å
H ×2 at 0.4757 0.1000 0.8091; neighbours 1 N at 1.04 Å
H ×2 at 0.7307 0.1550 0.8858; neighbours 1 N at 1.03 Å
H ×2 at 0.6387 0.0109 0.9181; neighbours 1 N at 1.04 Å
N ×2 at 0.0620 0.2570 0.2481; neighbours 3 H at 1.03–1.09 Å, 1 N at 1.43 Å
N ×2 at 0.9209 0.3659 0.2394; neighbours 3 H at 1.03–1.07 Å, 1 N at 1.43 Å
N ×2 at 0.4306 0.5754 0.5970; neighbours 3 H at 1.03–1.04 Å, 1 N at 1.43 Å
N ×2 at 0.5462 0.4759 0.5376; neighbours 3 H at 1.02–1.04 Å, 1 N at 1.43 Å
N ×2 at 0.4597 0.1451 0.9986; neighbours 3 H at 1.04 Å, 1 N at 1.43 Å
N ×2 at 0.5847 0.0994 0.8937; neighbours 3 H at 1.03 Å, 1 N at 1.43 Å
F ×2 at 0.2170 0.7930 0.2655; neighbours 2 Zr at 2.17 Å
F ×2 at 0.8293 0.7279 0.1806; neighbours 2 Zr at 2.13–2.21 Å
F ×2 at 0.8580 0.8970 0.3226; neighbours 2 Zr at 2.14–2.20 Å
F ×2 at 0.1721 0.5688 0.3375; neighbours 1 Zr at 2.03 Å
F ×2 at 0.6970 0.5681 0.3259; neighbours 1 Zr at 2.12 Å
F ×2 at 0.1477 0.8010 0.5114; neighbours 1 Zr at 2.01 Å
F ×2 at 0.6577 0.7591 0.4763; neighbours 1 Zr at 2.07 Å
F ×2 at 0.9625 0.5976 0.5443; neighbours 1 Zr at 2.11 Å
F ×2 at 0.1457 0.7865 0.0173; neighbours 1 Zr at 2.03 Å
F ×2 at 0.6914 0.8831 0.0100; neighbours 1 Zr at 2.08 Å
F ×2 at 0.2556 0.0191 0.2050; neighbours 1 Zr at 2.03 Å
F ×2 at 0.7972 0.0660 0.1605; neighbours 1 Zr at 2.09 Å
F ×2 at 0.0694 0.0101 0.9736; neighbours 1 Zr at 2.12 Å
F ×2 at 0.5018 0.2806 0.2415
Volume 160.2 Å³ per formula unit, formation energy -32.75 eV per formula unit

### Na8Y2Ti2Si5SO24
Space group P1 (No. 1), 126 atoms in the conventional cell
Cell: a = 9.011 Å, b = 9.070 Å, c = 21.753 Å, α = 90.16 °, β = 90.42 °, γ = 119.73 °
Na: neighbours 6 to 9 O at 2.22–3.02 Å
Y: neighbours 6 to 7 O at 2.08–2.89 Å
Ti: neighbours 5 to 6 O at 1.77–2.27 Å
Si: neighbours 4 O at 1.59–1.69 Å
S: neighbours 4 O at 1.45–1.48 Å
O: neighbours 0 to 1 Si at 1.59–1.69 Å, 1 to 4 Na at 2.22–3.02 Å, 0 to 2 Y at 2.08–2.89 Å, 0 to 1 Ti at 1.77–2.27 Å, 0 to 1 S at 1.45–1.48 Å
Volume 514.6 Å³ per formula unit, formation energy -120.83 eV per formula unit

### LiFe2B2O6
Space group P2_1/c (No. 14), 44 atoms in the conventional cell
Cell: a = 5.150 Å, b = 8.955 Å, c = 11.154 Å, β = 116.51 °
Li ×4 at 0.0286 0.0029 0.3676; neighbours 5 O at 1.91–2.37 Å
Fe ×4 at 0.4592 0.1681 0.6213; neighbours 5 O at 1.95–2.16 Å
Fe ×4 at 0.0279 0.1636 0.8697; neighbours 5 O at 1.87–2.10 Å
B ×4 at 0.9748 0.1644 0.1292; neighbours 3 O at 1.36–1.39 Å
B ×4 at 0.5494 0.3356 0.8767; neighbours 3 O at 1.36–1.39 Å
O ×4 at 0.9019 0.0324 0.1658; neighbours 1 B at 1.36 Å, 1 Fe at 1.87 Å, 1 Li at 2.06 Å
O ×4 at 0.3164 0.1781 0.4074; neighbours 1 B at 1.39 Å, 2 Fe at 1.96–2.16 Å, 1 Li at 2.07 Å
O ×4 at 0.6964 0.0335 0.3983; neighbours 1 B at 1.36 Å, 2 Li at 1.91–2.37 Å, 1 Fe at 1.95 Å
O ×4 at 0.6310 0.2123 0.8273; neighbours 1 B at 1.38 Å, 2 Fe at 1.93–2.10 Å
O ×4 at 0.8874 0.2974 0.1644; neighbours 1 B at 1.39 Å, 1 Li at 1.96 Å, 2 Fe at 2.06–2.10 Å
O ×4 at 0.1458 0.1717 0.0632; neighbours 1 B at 1.38 Å, 2 Fe at 1.97–2.04 Å
Volume 115.1 Å³ per formula unit, formation energy -24.14 eV per formula unit